Crystal structure (calculated, from a machine-learned potential, ±0.03 eV per atom)

### Mg6NiAlO8
Space group P4/mmm (No. 123), 16 atoms in the conventional cell
Cell: a = 4.114 Å, c = 8.647 Å
Mg ×1; neighbours 6 O at 2.06–2.16 Å
Mg ×1; neighbours 6 O at 2.06–2.17 Å
Mg ×4; neighbours 6 O at 2.06–2.23 Å
Al ×1; neighbours 6 O at 1.79–2.06 Å
Ni ×1; neighbours 4 O at 2.06 Å
O ×2; neighbours 1 Al at 1.79 Å, 4 Mg at 2.10 Å
O ×2; neighbours 6 Mg at 2.06–2.17 Å
O ×2; neighbours 4 Mg at 2.06–2.23 Å, 2 Al at 2.06 Å
O ×2; neighbours 4 Mg at 2.06–2.10 Å, 2 Ni at 2.06 Å
Volume 146.4 Å³ per formula unit, formation energy -45.57 eV per formula unit